## Crystal structures (computed, ±3 kJ/mol per atom)

### MnO2
Space group Cmcm (No. 63), 24 atoms in the conventional cell
Cell: a = 2.797 Å, b = 9.160 Å, c = 9.357 Å
Mn ×8 at 0.0000 0.3660 0.4237; neighbours 6 O at 1.78–1.99 Å, 2 Mn at 2.80 Å
O ×8 at 0.5000 0.2375 0.1093; neighbours 3 Mn at 1.85–1.98 Å
O ×4 at 0.0000 0.0000 0.0000; neighbours 4 Mn at 1.99 Å
O ×4 at 0.5000 0.0551 0.7500; neighbours 2 Mn at 1.78 Å
Volume 30.0 Å³ per formula unit, formation energy -471 kJ/mol

### LiZr2P3O12
Space group P-1 (No. 2), 36 atoms in the conventional cell
Cell: a = 7.366 Å, b = 7.413 Å, c = 9.006 Å, α = 74.49 °, β = 71.75 °, γ = 76.01 °
Li ×2 at 0.1037 0.7722 0.5499; neighbours 4 O at 1.89–2.36 Å
Zr ×2 at 0.8276 0.8508 0.9338; neighbours 6 O at 1.99–2.15 Å
Zr ×2 at 0.6847 0.6323 0.5512; neighbours 7 O at 1.81–2.58 Å
P ×2 at 0.9637 0.4389 0.7808; neighbours 4 O at 1.52 Å
P ×2 at 0.7046 0.1039 0.2140; neighbours 4 O at 1.50–1.63 Å
P ×2 at 0.5211 0.1792 0.7337; neighbours 4 O at 1.51–1.64 Å
O ×2 at 0.0214 0.2580 0.8967; neighbours 1 P at 1.52 Å, 1 Zr at 2.05 Å
O ×2 at 0.8101 0.4140 0.7107; neighbours 1 P at 1.52 Å, 1 Zr at 2.10 Å
O ×2 at 0.8786 0.6022 0.8711; neighbours 1 P at 1.54 Å, 1 Zr at 1.99 Å
O ×2 at 0.8508 0.7844 0.5356; neighbours 1 Zr at 1.81 Å, 1 Li at 1.89 Å
O ×2 at 0.9025 0.0963 0.2373; neighbours 1 P at 1.52 Å, 1 Zr at 2.15 Å, 1 Li at 2.35 Å
O ×2 at 0.6904 0.0252 0.7628; neighbours 1 P at 1.51 Å, 1 Zr at 2.08 Å
O ×2 at 0.8547 0.5088 0.3512; neighbours 1 P at 1.54 Å, 1 Li at 2.02 Å, 1 Zr at 2.14 Å
O ×2 at 0.5606 0.2671 0.2736; neighbours 1 P at 1.50 Å, 1 Zr at 2.12 Å
O ×2 at 0.3810 0.0862 0.6762; neighbours 2 P at 1.63 Å, 1 Zr at 2.58 Å
O ×2 at 0.4040 0.2514 0.8827; neighbours 1 P at 1.51 Å, 1 Zr at 2.10 Å
O ×2 at 0.2825 0.9132 0.9524; neighbours 1 P at 1.51 Å, 1 Zr at 2.13 Å
O ×2 at 0.5701 0.3297 0.5826; neighbours 1 P at 1.52 Å, 1 Li at 2.36 Å, 2 Zr at 2.46–2.50 Å
Volume 221.6 Å³ per formula unit, formation energy -5039 kJ/mol